# Crystal structures of PbAl2Si2O8 (computed, machine-learned potential, ±7 meV/atom)

A) C2/c, 177.0 Å³ per formula unit, energy above the lowest 0 meV/atom; a = 13.213 Å, b = 13.065 Å, c = 8.339 Å, β = 100.4 °
   Al: 4 O at 1.72–1.77 Å
   Si: 4 O at 1.60–1.64 Å
   Pb: 7 O at 2.45–3.07 Å
   O: 1 Si at 1.60–1.64 Å, 1 Al at 1.72–1.77 Å, 0 to 2 Pb at 2.45–3.07 Å
B) C2/m, 177.4 Å³ per formula unit, energy above the lowest 2 meV/atom; a = 8.514 Å, b = 12.953 Å, c = 7.125 Å, β = 115.4 °
   Al: 4 O at 1.72–1.76 Å
   Si: 4 O at 1.60–1.64 Å
   Pb: 7 O at 2.51–3.03 Å
   O: 0 to 2 Si at 1.60–1.64 Å, 0 to 2 Al at 1.72–1.76 Å, 0 to 2 Pb at 2.51–3.03 Å

---

# Crystal structures of LiPb2Al2H4O4F6 (±12 kJ/mol)

1) P-1, 202.8 Å³ per formula unit, energy above the lowest 0.0 kJ/mol; a = 5.011 Å, b = 5.851 Å, c = 7.640 Å, α = 111.5 °, β = 99.9 °, γ = 94.5 °
   Li: 4 F at 1.98–2.08 Å, 2 O at 2.17 Å
   Al: 3 F at 1.79–1.82 Å, 3 O at 1.89–1.92 Å
   H: 1 O at 0.97 Å
   Pb: 2 O at 2.40–2.63 Å, 5 F at 2.61–2.91 Å
   O: 1 H at 0.97 Å, 1 to 2 Al at 1.89–1.92 Å, 0 to 1 Li at 2.17 Å, 0 to 2 Pb at 2.40–2.63 Å
   F: 1 Al at 1.79–1.82 Å, 1 to 2 Pb at 2.61–2.91 Å, 0 to 1 Li at 1.98–2.08 Å
2) P-1, 218.6 Å³ per formula unit, energy above the lowest 11.1 kJ/mol; a = 4.589 Å, b = 7.020 Å, c = 7.610 Å, α = 116.8 °, β = 91.9 °, γ = 90.1 °
   Li: 4 F at 1.82–2.06 Å
   Al: 3 F at 1.76–1.82 Å, 3 O at 1.89–1.92 Å
   H: 1 O at 0.97 Å
   Pb: 3 O at 2.31–2.72 Å, 2 F at 2.55–2.59 Å
   O: 1 H at 0.97 Å, 1 to 2 Al at 1.89–1.92 Å, 1 to 2 Pb at 2.31–2.72 Å
   F: 1 Al at 1.76–1.82 Å, 0 to 1 Li at 1.82–2.06 Å, 0 to 1 Pb at 2.55–2.59 Å
3) P1, 215.6 Å³ per formula unit, energy above the lowest 11.8 kJ/mol; a = 5.645 Å, b = 5.820 Å, c = 7.307 Å, α = 67.0 °, β = 85.3 °, γ = 77.5 °
   Li: 3 F at 1.87–1.93 Å, 2 O at 1.95–2.10 Å
   Al: 3 F at 1.77–1.85 Å, 3 O at 1.87–1.95 Å
   H: 1 O at 0.96 Å
   Pb: 1 to 2 O at 2.36–2.70 Å, 3 F at 2.44–2.89 Å
   O: 1 H at 0.96 Å, 1 to 2 Al at 1.87–1.95 Å, 0 to 1 Li at 1.95–2.10 Å, 0 to 2 Pb at 2.36–2.70 Å
   F: 1 Al at 1.77–1.85 Å, 0 to 1 Li at 1.87–1.93 Å, 1 Pb at 2.44–2.89 Å

---

# Crystal structures of Pb3As5S10 (±3 kcal/mol)

A) P2_1, 421.2 Å³ per formula unit, energy above the lowest 0.0 kcal/mol
   As: 2 to 3 S at 2.22–2.35 Å, 0 to 1 As at 2.53 Å
   Pb: 7 to 9 S at 2.70–3.56 Å
   S: 1 to 2 As at 2.22–2.35 Å, 1 to 4 Pb at 2.70–3.56 Å
B) P2_1, 442.1 Å³ per formula unit, energy above the lowest 26.8 kcal/mol
   As: 2 to 3 S at 2.19–2.34 Å, 0 to 1 As at 2.46 Å
   Pb: 5 to 9 S at 2.69–3.57 Å
   S: 1 to 2 As at 2.19–2.34 Å, 1 to 4 Pb at 2.69–3.57 Å, 0 to 1 S at 2.08 Å
C) P2_1, 450.0 Å³ per formula unit, energy above the lowest 37.0 kcal/mol
   As: 2 to 3 S at 2.22–2.34 Å, 0 to 1 As at 2.52–2.60 Å
   Pb: 5 to 7 S at 2.66–3.54 Å
   S: 0 to 2 As at 2.22–2.34 Å, 0 to 4 Pb at 2.66–3.54 Å, 0 to 1 S at 2.07 Å
D) P2_1, 420.1 Å³ per formula unit, energy above the lowest 31.7 kcal/mol
   As: 2 to 3 S at 2.13–2.57 Å
   Pb: 6 to 9 S at 2.73–3.55 Å
   S: 1 to 3 As at 2.13–2.57 Å, 0 to 4 Pb at 2.73–3.55 Å, 0 to 1 S at 2.07 Å

---

# Crystal structures of Pb9As4S15 (±18 kJ/mol)

1) R3m, 736.5 Å³ per formula unit, energy above the lowest 273.7 kJ/mol
   As: 3 S at 2.17–2.28 Å
   As: 3 S at 2.24 Å
   Pb: 6 S at 2.81–3.40 Å
   Pb: 6 S at 2.85–3.06 Å
   S: 1 As at 2.28 Å, 4 Pb at 2.81–3.40 Å
   S: 1 As at 2.24 Å, 3 Pb at 2.91–3.06 Å
   S: 1 As at 2.17 Å, 2 Pb at 3.00 Å
   S: 5 Pb at 2.82–3.15 Å
2) R3m, 696.9 Å³ per formula unit, energy above the lowest 0.0 kJ/mol
   As: 3 S at 2.26 Å
   As: 3 S at 2.25–2.28 Å
   Pb: 7 S at 2.77–3.40 Å
   Pb: 7 S at 2.76–3.13 Å
   S: 5 Pb at 2.76–3.13 Å
   S: 1 As at 2.26 Å, 4 Pb at 2.95–3.40 Å
   S: 1 As at 2.25 Å, 4 Pb at 3.05–3.09 Å
   S: 1 As at 2.28 Å, 4 Pb at 2.89–3.13 Å